## Relaxed crystal structures (computed, from a machine-learned potential, ±0.05 eV/atom)

LiPbN
Space group Pnma (No. 62), 12 atoms in the conventional cell
Cell: a = 10.797 Å, b = 3.296 Å, c = 5.515 Å
Li ×4 at 0.5750 0.2500 0.9721
Pb ×4 at 0.6351 0.2500 0.5038
N ×4 at 0.9583 0.2500 0.2405
Volume 49.1 Å³ per formula unit, formation energy 0.098 eV/atom

Li2PbN2
Space group P-3m1 (No. 164), 5 atoms in the conventional cell
Cell: a = 3.379 Å, c = 5.512 Å
Li ×2 at 0.6667 0.3333 0.3804
Pb ×1 at 0.0000 0.0000 0.0000
N ×2 at 0.6667 0.3333 0.7621
Volume 54.5 Å³ per formula unit, formation energy 0.105 eV/atom
Same arrangement of atoms: Li2SnN2, Cu2HoS2, MgZn2Sb2

LiPdN
Space group P4/mmm (No. 123), 3 atoms in the conventional cell
Cell: a = 2.962 Å, c = 3.933 Å
Li ×1 at 0.5000 0.5000 0.0000
Pd ×1 at 0.0000 0.0000 0.5000
N ×1 at 0.5000 0.5000 0.5000
Volume 34.5 Å³ per formula unit, formation energy 0.206 eV/atom